Bond lengths by coordination number (computed, from a machine-learned potential)

- Li(I)–O: neighbours 3, average length, median 1.92 Å, average length, middle 80% 1.89–2.02 Å, crystals 21, example Li2La4O7
- Li(I)–O: neighbours 4, average length, median 1.97 Å, average length, middle 80% 1.93–2.06 Å, crystals 161, example Li3Y3ZrO8
- Li(I)–O: neighbours 5, average length, median 2.08 Å, average length, middle 80% 1.97–2.17 Å, crystals 19, example Li4SiO4
- Li(I)–O: neighbours 6, average length, median 2.17 Å, average length, middle 80% 2.06–2.26 Å, crystals 34, example Li10SiP2O12


bond,neighbours,"average length, median (Å)","average length, middle 80% (Å)",crystals,example
Li–F,2,1.84,1.74–2.11,19,LiSr3Ta4O12F2
Li–F,3,1.86,1.78–1.95,35,Na2LiNF6
Li–F,4,1.88,1.84–1.95,496,Li3PF6
Li–F,5,1.97,1.93–2.03,183,Li2VF5
Li–F,6,2.02,1.99–2.08,519,LiMgAlF6


- Li(I)–F: neighbours 4, average length, median 1.85 Å, average length, middle 80% 1.82–1.90 Å, crystals 39, example LiF
- Li(I)–F: neighbours 5, average length, median 1.99 Å, average length, middle 80% 1.95–2.01 Å, crystals 12, example Li2AgF3
- Li(I)–F: neighbours 6, average length, median 2.02 Å, average length, middle 80% 1.97–2.12 Å, crystals 50, example Na2LiYF6